# Crystal structure (computed, machine-learned potential, ±0.03 eV/atom)

### BaEuDyMnO6
Space group F-43m (No. 216), 40 atoms in the conventional cell
Cell: a = 8.081 Å
Ba ×4 at 0.7500 0.2500 0.7500; neighbours 12 O at 2.86 Å
Eu ×4 at 0.2500 0.7500 0.2500; neighbours 12 O at 2.86 Å
Dy ×4 at 0.0000 0.5000 0.0000; neighbours 6 O at 2.16 Å
Mn ×4 at 0.0000 0.0000 0.0000; neighbours 6 O at 1.88 Å
O ×24 at 0.7673 0.0000 0.0000; neighbours 1 Mn at 1.88 Å, 1 Dy at 2.16 Å, 2 Eu at 2.86 Å, 2 Ba at 2.86 Å
Volume 131.9 Å³ per formula unit, formation energy -2.921 eV/atom